Relaxed crystal structures (computed, ±0.05 eV/atom)

### Li2NiAlO4
Space group C222_1 (No. 20), 32 atoms in the conventional cell
Cell: a = 7.334 Å, b = 7.390 Å, c = 6.293 Å
Li ×4; neighbours 4 O at 1.92–2.04 Å
Li ×4; neighbours 4 O at 1.93–2.00 Å
Al ×4; neighbours 4 O at 1.75–1.77 Å
Ni ×4; neighbours 4 O at 1.83–1.86 Å
O ×8; neighbours 1 Al at 1.75 Å, 1 Ni at 1.86 Å, 2 Li at 1.92–2.00 Å
O ×8; neighbours 1 Al at 1.77 Å, 1 Ni at 1.83 Å, 2 Li at 1.93–2.04 Å
Volume 85.3 Å³ per formula unit, formation energy -2.185 eV/atom

### PbAl2S4
Space group Cccm (No. 66), 28 atoms in the conventional cell
Cell: a = 5.912 Å, b = 10.302 Å, c = 10.350 Å
Al ×8; neighbours 4 S at 2.23–2.28 Å
Pb ×4; neighbours 8 S at 3.06–3.10 Å
S ×8; neighbours 2 Al at 2.23–2.28 Å, 2 Pb at 3.06 Å
S ×8; neighbours 2 Al at 2.26 Å, 2 Pb at 3.10 Å
Volume 157.6 Å³ per formula unit, formation energy -1.103 eV/atom

### YAlN2
Space group I-42d (No. 122), 16 atoms in the conventional cell
Cell: a = 5.384 Å, c = 6.942 Å
Y ×4; neighbours 8 N at 2.31–3.11 Å
Al ×4; neighbours 4 N at 1.90 Å
N ×8; neighbours 2 Al at 1.90 Å, 4 Y at 2.31–3.11 Å
Volume 50.3 Å³ per formula unit, formation energy -1.493 eV/atom

### LaYbZn2
Space group Fm-3m (No. 225), 16 atoms in the conventional cell
Cell: a = 7.381 Å
La ×4; neighbours 8 Zn at 3.20 Å, 6 Yb at 3.69 Å
Yb ×4; neighbours 8 Zn at 3.20 Å, 6 La at 3.69 Å
Zn ×8; neighbours 4 Yb at 3.20 Å, 4 La at 3.20 Å
Volume 100.5 Å³ per formula unit, formation energy -0.298 eV/atom

### Pb5S2I6
Space group C2/m (No. 12), 26 atoms in the conventional cell
Cell: a = 14.227 Å, b = 4.403 Å, c = 14.505 Å, β = 97.97 °
Pb ×4; neighbours 1 S at 2.70 Å, 6 I at 3.22–3.63 Å
Pb ×4; neighbours 3 S at 2.70–2.77 Å, 5 I at 3.58–3.76 Å
Pb ×2; neighbours 6 I at 3.18–3.21 Å
S ×4; neighbours 4 Pb at 2.70–2.77 Å
I ×4; neighbours 4 Pb at 3.18–3.63 Å
I ×4; neighbours 6 Pb at 3.29–3.76 Å
I ×4; neighbours 4 Pb at 3.21–3.75 Å
Volume 449.9 Å³ per formula unit, formation energy -0.582 eV/atom

### CaNi4O8
Space group C2/m (No. 12), 26 atoms in the conventional cell
Cell: a = 12.538 Å, b = 2.931 Å, c = 8.824 Å, β = 131.35 °
Ca ×2; neighbours 10 O at 2.58–2.65 Å
Ni ×4; neighbours 6 O at 1.81–1.95 Å
Ni ×4; neighbours 6 O at 1.81–1.97 Å
O ×4; neighbours 3 Ni at 1.81–1.85 Å
O ×4; neighbours 3 Ni at 1.81–1.88 Å, 1 Ca at 2.65 Å
O ×4; neighbours 3 Ni at 1.90–1.95 Å, 2 Ca at 2.65 Å
O ×4; neighbours 3 Ni at 1.89–1.97 Å, 2 Ca at 2.58 Å
Volume 121.7 Å³ per formula unit, formation energy -1.255 eV/atom